MgG2Ge2, G = Ce, Pr, Nd, Sm, Tb, Dy, Ho, Er, Tm and Lu, space group P4/mbm (No. 127) (computed, ±5 kJ/mol per atom)

| compound | a (Å) | c (Å) | volume per formula unit (Å³) | G–Ge distance (Å) | energy of formation (kJ/mol) |
| --- | --- | --- | --- | --- | --- |
| MgCe2Ge2 | 7.441 | 4.397 | 121.8 | 3.05 | -406 |
| MgPr2Ge2 | 7.430 | 4.370 | 120.6 | 3.04 | -418 |
| MgNd2Ge2 | 7.391 | 4.346 | 118.7 | 3.02 | -420 |
| MgSm2Ge2 | 7.328 | 4.298 | 115.4 | 2.99 | -416 |
| MgTb2Ge2 | 7.238 | 4.225 | 110.7 | 2.94 | -420 |
| MgDy2Ge2 | 7.209 | 4.204 | 109.3 | 2.93 | -418 |
| MgHo2Ge2 | 7.178 | 4.187 | 107.9 | 2.91 | -419 |
| MgEr2Ge2 | 7.155 | 4.167 | 106.7 | 2.90 | -416 |
| MgTm2Ge2 | 7.132 | 4.156 | 105.7 | 2.89 | -406 |
| MgLu2Ge2 | 7.079 | 4.122 | 103.3 | 2.86 | -389 |